Crystal structure (calculated, machine-learned potential, ±1.2 kcal/mol per atom)

### Na15Cr7N19
Space group P-1 (No. 2), 82 atoms in the conventional cell
Cell: a = 5.871 Å, b = 11.161 Å, c = 17.828 Å, α = 91.15 °, β = 93.66 °, γ = 101.17 °
Na ×2 at 0.5216 0.6199 0.4466
Na ×2 at 0.6052 0.1428 0.6421
Na ×2 at 0.7262 0.0180 0.1982
Na ×2 at 0.9250 0.0272 0.3982
Na ×2 at 0.8420 0.7783 0.2935
Na ×2 at 0.8712 0.1736 0.8404
Na ×2 at 0.8513 0.9049 0.8998
Na ×2 at 0.7225 0.0845 0.0114
Na ×2 at 0.5884 0.8910 0.5362
Na ×2 at 0.6680 0.4912 0.2930
Na ×2 at 0.9537 0.3445 0.0112
Na ×2 at 0.8378 0.6591 0.8012
Na ×2 at 0.7783 0.2622 0.3618
Na ×2 at 0.5675 0.3674 0.8385
Na ×1 at 0.0000 0.5000 0.5000
Na ×1 at 0.5000 0.5000 0.0000
Cr ×2 at 0.6090 0.2615 0.1329
Cr ×2 at 0.8177 0.4011 0.6907
Cr ×2 at 0.7308 0.6618 0.6129
Cr ×2 at 0.9968 0.7753 0.4565
Cr ×2 at 0.8948 0.5541 0.1386
Cr ×2 at 0.6666 0.9080 0.7212
Cr ×2 at 0.6780 0.7985 0.0512
N ×2 at 0.8470 0.2051 0.1263
N ×2 at 0.9164 0.3283 0.6156
N ×2 at 0.5653 0.0565 0.3251
N ×2 at 0.5741 0.8216 0.8021
N ×2 at 0.6653 0.4187 0.1560
N ×2 at 0.5465 0.3970 0.4137
N ×2 at 0.7888 0.1041 0.5210
N ×2 at 0.9046 0.6830 0.5354
N ×2 at 0.9269 0.9007 0.0511
N ×2 at 0.7626 0.8214 0.4205
N ×2 at 0.7827 0.8025 0.6580
N ×2 at 0.8931 0.4869 0.9058
N ×2 at 0.5479 0.7614 0.9580
N ×2 at 0.7614 0.6545 0.0863
N ×2 at 0.8822 0.0300 0.7411
N ×2 at 0.9944 0.6243 0.2264
N ×2 at 0.8515 0.5583 0.6759
N ×2 at 0.5467 0.3398 0.7059
N ×2 at 0.4915 0.8474 0.1067
Volume 571.6 Å³ per formula unit, formation energy -249 kcal/mol

Crystal structures (±0.05 eV/atom)

AgHBC12N9F18
Space group P2_12_12_1 (No. 19), 168 atoms in the conventional cell
Cell: a = 8.134 Å, b = 13.317 Å, c = 18.226 Å
Ag ×4 at 0.9620 0.6308 0.7819; neighbours 4 N at 2.27–2.45 Å
B ×4 at 0.2057 0.9594 0.5968; neighbours 1 H at 1.18 Å, 3 N at 1.54–1.56 Å
H ×4 at 0.2602 0.9014 0.5544; neighbours 1 B at 1.18 Å
C ×4 at 0.0977 0.7243 0.6037; neighbours 3 F at 1.32 Å, 1 C at 1.51 Å
C ×4 at 0.7087 0.7733 0.0475; neighbours 3 F at 1.33 Å, 1 C at 1.50 Å
C ×4 at 0.8825 0.8919 0.8248; neighbours 3 F at 1.33 Å, 1 C at 1.51 Å
C ×4 at 0.9793 0.8728 0.7556; neighbours 2 N at 1.32–1.35 Å, 1 C at 1.51 Å
C ×4 at 0.0780 0.8023 0.6633; neighbours 2 N at 1.33 Å, 1 C at 1.51 Å
C ×4 at 0.5987 0.9310 0.5816; neighbours 3 F at 1.33 Å, 1 C at 1.50 Å
C ×4 at 0.5125 0.0068 0.6291; neighbours 2 N at 1.32–1.35 Å, 1 C at 1.50 Å
C ×4 at 0.9546 0.5319 0.0157; neighbours 2 N at 1.32–1.35 Å, 1 C at 1.51 Å
C ×4 at 0.5324 0.6249 0.8002; neighbours 2 N at 1.32–1.35 Å, 1 C at 1.50 Å
C ×4 at 0.5876 0.8565 0.0359; neighbours 2 N at 1.32–1.35 Å, 1 C at 1.50 Å
C ×4 at 0.6133 0.5385 0.5728; neighbours 3 F at 1.33 Å, 1 C at 1.51 Å
C ×4 at 0.5062 0.7117 0.7493; neighbours 3 F at 1.33 Å, 1 C at 1.50 Å
N ×4 at 0.9986 0.7812 0.7251; neighbours 2 C at 1.33–1.35 Å, 1 Ag at 2.27 Å
N ×4 at 0.9123 0.5307 0.9442; neighbours 1 C at 1.35 Å, 1 N at 1.35 Å, 1 B at 1.54 Å
N ×4 at 0.0001 0.6039 0.9105; neighbours 1 C at 1.32 Å, 1 N at 1.35 Å, 1 Ag at 2.39 Å
N ×4 at 0.6520 0.5180 0.8663; neighbours 1 C at 1.35 Å, 1 N at 1.35 Å, 1 B at 1.55 Å
N ×4 at 0.5646 0.8984 0.9694; neighbours 2 C at 1.32–1.35 Å
N ×4 at 0.6806 0.5951 0.8196; neighbours 1 C at 1.32 Å, 1 N at 1.35 Å, 1 Ag at 2.44 Å
N ×4 at 0.5924 0.0726 0.6698; neighbours 2 C at 1.32–1.35 Å
N ×4 at 0.1086 0.9007 0.6572; neighbours 1 C at 1.34 Å, 1 N at 1.36 Å, 1 B at 1.56 Å
N ×4 at 0.0438 0.9467 0.7172; neighbours 1 C at 1.32 Å, 1 N at 1.36 Å, 1 Ag at 2.45 Å
F ×4 at 0.5651 0.6326 0.5601; neighbours 1 C at 1.33 Å
F ×4 at 0.7576 0.9267 0.5991; neighbours 1 C at 1.33 Å
F ×4 at 0.9757 0.7359 0.5555; neighbours 1 C at 1.33 Å
F ×4 at 0.5881 0.9561 0.5110; neighbours 1 C at 1.33 Å
F ×4 at 0.8170 0.8069 0.8496; neighbours 1 C at 1.33 Å
F ×4 at 0.5330 0.2957 0.7149; neighbours 1 C at 1.33 Å
F ×4 at 0.0853 0.6331 0.6325; neighbours 1 C at 1.33 Å
F ×4 at 0.6162 0.1923 0.7973; neighbours 1 C at 1.33 Å
F ×4 at 0.9763 0.9300 0.8775; neighbours 1 C at 1.33 Å
F ×4 at 0.7016 0.7380 0.1157; neighbours 1 C at 1.33 Å
F ×4 at 0.8615 0.8054 0.0349; neighbours 1 C at 1.33 Å
F ×4 at 0.6819 0.6967 0.0017; neighbours 1 C at 1.33 Å
F ×4 at 0.6415 0.7302 0.7105; neighbours 1 C at 1.33 Å
F ×4 at 0.2388 0.7298 0.5678; neighbours 1 C at 1.32 Å
F ×4 at 0.7769 0.5376 0.5736; neighbours 1 C at 1.33 Å
F ×4 at 0.5610 0.5122 0.6390; neighbours 1 C at 1.33 Å
F ×4 at 0.7617 0.9564 0.8112; neighbours 1 C at 1.33 Å
F ×4 at 0.5356 0.8397 0.5897; neighbours 1 C at 1.33 Å
Volume 493.5 Å³ per formula unit, formation energy -0.931 eV/atom

---

LiNi4P3O12
Space group C2/c (No. 15), 80 atoms in the conventional cell
Cell: a = 11.310 Å, b = 12.442 Å, c = 6.404 Å, β = 114.29 °
Li ×4 at 0.5000 0.5196 0.7500; neighbours 6 O at 2.23–2.42 Å
Ni ×8 at 0.7914 0.1578 0.8824; neighbours 6 O at 1.98–2.13 Å
Ni ×4 at 0.5000 0.0027 0.7500; neighbours 4 O at 1.85 Å
Ni ×4 at 0.5000 0.7665 0.7500; neighbours 6 O at 2.04–2.10 Å
P ×8 at 0.7748 0.8889 0.8794; neighbours 4 O at 1.53–1.56 Å
P ×4 at 0.5000 0.2035 0.7500; neighbours 4 O at 1.52–1.56 Å
O ×8 at 0.8436 0.9969 0.8971; neighbours 1 P at 1.53 Å, 1 Ni at 2.08 Å, 2 Li at 2.23–2.34 Å
O ×8 at 0.7827 0.8176 0.6910; neighbours 1 P at 1.53 Å, 2 Ni at 2.04–2.13 Å
O ×8 at 0.6553 0.6650 0.8837; neighbours 1 P at 1.55 Å, 2 Ni at 2.03 Å, 1 Li at 2.42 Å
O ×8 at 0.6057 0.1192 0.7670; neighbours 1 P at 1.56 Å, 2 Ni at 1.85–1.98 Å
O ×8 at 0.6282 0.8971 0.8296; neighbours 1 P at 1.56 Å, 2 Ni at 1.87–2.10 Å
O ×8 at 0.4664 0.2703 0.5350; neighbours 1 P at 1.52 Å, 2 Ni at 2.02–2.06 Å
Volume 205.3 Å³ per formula unit, formation energy -2.090 eV/atom

---

Mg3Si4
Space group P1 (No. 1), 14 atoms in the conventional cell
Cell: a = 5.166 Å, b = 7.411 Å, c = 7.622 Å, α = 67.04 °, β = 86.37 °, γ = 88.97 °
Mg ×1 at 0.6653 0.1969 0.3365; neighbours 6 Si at 2.67–2.91 Å, 5 Mg at 3.26–3.52 Å
Mg ×1 at 0.1625 0.9717 0.2033; neighbours 6 Si at 2.72–2.89 Å, 5 Mg at 3.06–3.52 Å
Mg ×1 at 0.5644 0.6745 0.4237; neighbours 5 Si at 2.69–3.04 Å, 3 Mg at 3.06–3.47 Å
Mg ×1 at 0.4956 0.4737 0.9107; neighbours 6 Si at 2.65–2.88 Å, 3 Mg at 3.09–3.42 Å
Mg ×1 at 0.1425 0.0186 0.6207; neighbours 7 Si at 2.70–3.13 Å, 4 Mg at 3.15–3.33 Å
Mg ×1 at 0.9186 0.7020 0.0110; neighbours 7 Si at 2.68–3.01 Å, 4 Mg at 3.09–3.47 Å
Si ×1 at 0.0616 0.5664 0.4017; neighbours 2 Si at 2.36–2.43 Å, 4 Mg at 2.69–2.89 Å
Si ×1 at 0.9738 0.3417 0.9806; neighbours 3 Si at 2.38–2.61 Å, 5 Mg at 2.65–2.88 Å
Si ×1 at 0.1876 0.3354 0.2577; neighbours 2 Si at 2.43 Å, 6 Mg at 2.67–3.01 Å
Si ×1 at 0.2083 0.3515 0.6982; neighbours 3 Si at 2.36–2.44 Å, 3 Mg at 2.67–3.04 Å
Si ×1 at 0.6816 0.0322 0.0652; neighbours 3 Si at 2.40–2.61 Å, 5 Mg at 2.72–3.01 Å
Si ×1 at 0.6638 0.8612 0.6588; neighbours 2 Si at 2.42–2.48 Å, 6 Mg at 2.70–2.90 Å
Si ×1 at 0.4180 0.8163 0.9539; neighbours 3 Si at 2.42–2.59 Å, 5 Mg at 2.68–2.85 Å
Si ×1 at 0.6030 0.1576 0.7317; neighbours 4 Si at 2.40–2.59 Å, 3 Mg at 2.91–3.13 Å
Volume 134.1 Å³ per formula unit, formation energy 0.139 eV/atom

---

SiO2
Space group C2/c (No. 15), 36 atoms in the conventional cell
Cell: a = 13.694 Å, b = 4.820 Å, c = 8.632 Å, β = 128.77 °
Si ×8 at 0.6665 0.2442 0.6521; neighbours 4 O at 1.61 Å
Si ×4 at 0.5000 0.5340 0.2500; neighbours 4 O at 1.61 Å
O ×8 at 0.4379 0.7285 0.3184; neighbours 2 Si at 1.61 Å
O ×8 at 0.6074 0.3401 0.4307; neighbours 2 Si at 1.61 Å
O ×8 at 0.2887 0.0734 0.3159; neighbours 2 Si at 1.61 Å
Volume 37.0 Å³ per formula unit, formation energy -3.183 eV/atom